Relaxed crystal structure (calculated, from a machine-learned potential, ±0.7 kcal/mol per atom)

CaNdTi4O12
Space group P1 (No. 1), 18 atoms in the conventional cell
Cell: a = 5.382 Å, b = 5.472 Å, c = 7.642 Å, α = 90.17 °, β = 90.13 °, γ = 92.27 °
Ca ×1 at 0.4811 0.4449 0.0030
Nd ×1 at 0.9970 0.0640 0.5011
Ti ×1 at 0.9776 0.5214 0.2580
Ti ×1 at 0.9784 0.5219 0.7665
Ti ×1 at 0.5130 0.9667 0.7396
Ti ×1 at 0.5065 0.9678 0.2578
O ×1 at 0.7285 0.2711 0.2669
O ×1 at 0.2921 0.7141 0.2050
O ×1 at 0.2957 0.7107 0.7903
O ×1 at 0.7327 0.2649 0.7268
O ×1 at 0.2247 0.2257 0.2288
O ×1 at 0.7939 0.7964 0.2948
O ×1 at 0.7946 0.7907 0.7014
O ×1 at 0.2284 0.2297 0.7711
O ×1 at 0.9236 0.5208 0.9976
O ×1 at 0.0589 0.4866 0.4936
O ×1 at 0.5406 0.0000 0.9987
O ×1 at 0.4254 0.9954 0.4989
Volume 224.8 Å³ per formula unit, formation energy -1190 kcal/mol

* * *

Relaxed crystal structures (±0.05 eV/atom)

### CaZnNd2Ti2O9
Space group P1 (No. 1), 60 atoms in the conventional cell
Cell: a = 5.410 Å, b = 5.572 Å, c = 23.115 Å, α = 90.03 °, β = 90.16 °, γ = 90.21 °
Ca ×1 at 0.5080 0.5466 0.5868; neighbours 8 O at 2.31–2.76 Å
Ca ×1 at 0.5080 0.5472 0.9178; neighbours 8 O at 2.30–2.75 Å
Ca ×1 at 0.0068 0.9459 0.4148; neighbours 8 O at 2.31–2.76 Å
Ca ×1 at 0.0084 0.9469 0.7460; neighbours 8 O at 2.32–2.77 Å
Nd ×1 at 0.9846 0.0545 0.2522; neighbours 10 O at 2.33–3.31 Å
Nd ×1 at 0.9863 0.0588 0.5875; neighbours 10 O at 2.31–3.32 Å
Nd ×1 at 0.9876 0.0597 0.9180; neighbours 10 O at 2.32–3.32 Å
Nd ×1 at 0.5143 0.5541 0.2507; neighbours 10 O at 2.32–3.28 Å
Nd ×1 at 0.4863 0.4473 0.0820; neighbours 10 O at 2.31–3.28 Å
Nd ×1 at 0.4896 0.4509 0.4158; neighbours 10 O at 2.30–3.23 Å
Nd ×1 at 0.4893 0.4509 0.7461; neighbours 10 O at 2.30–3.23 Å
Nd ×1 at 0.0149 0.9457 0.0821; neighbours 10 O at 2.34–3.30 Å
Ti ×1 at 0.0007 0.4997 0.1667; neighbours 6 O at 1.94–1.96 Å
Ti ×1 at 0.9850 0.5112 0.5025; neighbours 6 O at 1.88–2.16 Å
Ti ×1 at 0.9862 0.5123 0.8336; neighbours 6 O at 1.89–2.16 Å
Ti ×1 at 0.5068 0.9976 0.9994; neighbours 6 O at 1.90–2.05 Å
Ti ×1 at 0.4854 0.9974 0.4997; neighbours 6 O at 1.89–2.07 Å
Ti ×1 at 0.4920 0.9996 0.3342; neighbours 6 O at 1.89–2.05 Å
Ti ×1 at 0.4852 0.9983 0.8317; neighbours 6 O at 1.88–2.07 Å
Ti ×1 at 0.4997 0.9958 0.6669; neighbours 6 O at 1.91–2.01 Å
Zn ×1 at 0.9984 0.5019 0.9978; neighbours 6 O at 2.07–2.11 Å
Zn ×1 at 0.0003 0.5031 0.3354; neighbours 6 O at 2.06–2.11 Å
Zn ×1 at 0.9989 0.5046 0.6665; neighbours 6 O at 2.06–2.13 Å
Zn ×1 at 0.5003 0.0006 0.1667; neighbours 6 O at 2.08 Å
O ×1 at 0.9057 0.5285 0.0856; neighbours 1 Ti at 1.95 Å, 1 Zn at 2.10 Å, 4 Nd at 2.31–3.30 Å
O ×1 at 0.9148 0.5240 0.4221; neighbours 1 Ti at 1.90 Å, 1 Zn at 2.06 Å, 2 Nd at 2.34–3.14 Å, 1 Ca at 2.41 Å
O ×1 at 0.9155 0.5225 0.7536; neighbours 1 Ti at 1.89 Å, 1 Zn at 2.07 Å, 2 Nd at 2.34–3.14 Å, 1 Ca at 2.42 Å
O ×1 at 0.8097 0.7892 0.1842; neighbours 1 Ti at 1.96 Å, 1 Zn at 2.09 Å, 3 Nd at 2.35–2.75 Å
O ×1 at 0.7953 0.7929 0.5170; neighbours 2 Ti at 1.91–2.07 Å, 1 Nd at 2.43 Å, 2 Ca at 2.63–2.76 Å
O ×1 at 0.7957 0.7926 0.8483; neighbours 2 Ti at 1.91–2.07 Å, 1 Nd at 2.42 Å, 2 Ca at 2.62–2.77 Å
O ×1 at 0.7878 0.8065 0.3187; neighbours 1 Ti at 1.96 Å, 1 Zn at 2.08 Å, 2 Nd at 2.33–2.57 Å, 1 Ca at 2.63 Å
O ×1 at 0.7907 0.8089 0.6526; neighbours 1 Ti at 1.92 Å, 1 Zn at 2.06 Å, 1 Nd at 2.31 Å, 2 Ca at 2.57–2.60 Å
O ×1 at 0.7927 0.8095 0.9842; neighbours 1 Ti at 1.90 Å, 1 Zn at 2.07 Å, 2 Nd at 2.32–2.67 Å, 1 Ca at 2.61 Å
O ×1 at 0.6912 0.2892 0.3195; neighbours 1 Ti at 1.97 Å, 1 Zn at 2.08 Å, 3 Nd at 2.37–2.64 Å
O ×1 at 0.7105 0.2912 0.5159; neighbours 2 Ti at 1.95–2.07 Å, 1 Ca at 2.44 Å, 2 Nd at 2.58–2.75 Å
O ×1 at 0.6933 0.2844 0.6523; neighbours 1 Ti at 1.95 Å, 1 Zn at 2.08 Å, 1 Ca at 2.33 Å, 2 Nd at 2.52–2.61 Å
O ×1 at 0.7110 0.3056 0.1831; neighbours 1 Ti at 1.94 Å, 1 Zn at 2.08 Å, 3 Nd at 2.35–2.75 Å
O ×1 at 0.7108 0.2900 0.8472; neighbours 2 Ti at 1.96–2.06 Å, 1 Ca at 2.44 Å, 2 Nd at 2.56–2.77 Å
O ×1 at 0.6919 0.2844 0.9820; neighbours 1 Ti at 1.93 Å, 1 Zn at 2.08 Å, 1 Ca at 2.31 Å, 2 Nd at 2.52–2.72 Å
O ×1 at 0.5917 0.0281 0.0796; neighbours 1 Ti at 1.91 Å, 1 Zn at 2.08 Å, 4 Nd at 2.34–3.28 Å
O ×1 at 0.5875 0.0231 0.4198; neighbours 2 Ti at 1.94–2.05 Å, 1 Ca at 2.31 Å, 2 Nd at 2.45–3.23 Å
O ×1 at 0.5859 0.0221 0.7510; neighbours 2 Ti at 1.95–2.00 Å, 1 Ca at 2.33 Å, 2 Nd at 2.45–3.23 Å
O ×1 at 0.4170 0.9756 0.5823; neighbours 2 Ti at 1.95–2.01 Å, 2 Nd at 2.38–3.11 Å, 1 Ca at 2.44 Å
O ×1 at 0.4068 0.9739 0.2538; neighbours 1 Ti at 1.92 Å, 1 Zn at 2.08 Å, 4 Nd at 2.33–3.28 Å
O ×1 at 0.4158 0.9728 0.9135; neighbours 2 Ti at 1.93–2.05 Å, 2 Nd at 2.37–3.13 Å, 1 Ca at 2.43 Å
O ×1 at 0.3064 0.7135 0.0155; neighbours 1 Ti at 1.95 Å, 1 Zn at 2.08 Å, 2 Nd at 2.35–2.56 Å, 1 Ca at 2.68 Å
O ×1 at 0.2914 0.6936 0.1504; neighbours 1 Ti at 1.94 Å, 1 Zn at 2.08 Å, 3 Nd at 2.35–2.72 Å
O ×1 at 0.2975 0.7100 0.4856; neighbours 2 Ti at 1.92–2.06 Å, 1 Nd at 2.40 Å, 2 Ca at 2.62–2.76 Å
O ×1 at 0.3144 0.7065 0.3495; neighbours 1 Ti at 1.93 Å, 1 Zn at 2.06 Å, 2 Nd at 2.30–2.67 Å, 1 Ca at 2.62 Å
O ×1 at 0.2978 0.7091 0.8168; neighbours 2 Ti at 1.93–2.05 Å, 1 Nd at 2.41 Å, 2 Ca at 2.62–2.75 Å
O ×1 at 0.3113 0.7103 0.6809; neighbours 1 Ti at 1.91 Å, 1 Zn at 2.06 Å, 1 Nd at 2.30 Å, 2 Ca at 2.59 Å
O ×1 at 0.2089 0.1903 0.0128; neighbours 1 Ti at 1.97 Å, 1 Zn at 2.11 Å, 3 Nd at 2.35–2.61 Å
O ×1 at 0.2147 0.1932 0.3506; neighbours 1 Ti at 1.89 Å, 1 Zn at 2.11 Å, 1 Ca at 2.32 Å, 2 Nd at 2.55–2.70 Å
O ×1 at 0.2154 0.1921 0.6807; neighbours 1 Ti at 1.92 Å, 1 Zn at 2.13 Å, 1 Ca at 2.32 Å, 2 Nd at 2.56–2.59 Å
O ×1 at 0.1929 0.2125 0.1488; neighbours 1 Ti at 1.96 Å, 1 Zn at 2.08 Å, 3 Nd at 2.34–2.79 Å
O ×1 at 0.2159 0.2034 0.4857; neighbours 2 Ti at 1.89–2.16 Å, 1 Ca at 2.45 Å, 2 Nd at 2.59–2.78 Å
O ×1 at 0.2158 0.2029 0.8173; neighbours 2 Ti at 1.88–2.16 Å, 1 Ca at 2.45 Å, 2 Nd at 2.61–2.76 Å
O ×1 at 0.0940 0.4707 0.2477; neighbours 1 Ti at 1.94 Å, 1 Zn at 2.10 Å, 4 Nd at 2.32–3.31 Å
O ×1 at 0.0892 0.4730 0.5795; neighbours 1 Ti at 1.88 Å, 1 Zn at 2.08 Å, 1 Ca at 2.31 Å, 2 Nd at 2.38–3.32 Å
O ×1 at 0.0902 0.4732 0.9111; neighbours 1 Ti at 1.89 Å, 1 Zn at 2.07 Å, 1 Ca at 2.30 Å, 2 Nd at 2.37–3.32 Å
Volume 174.2 Å³ per formula unit, formation energy -3.351 eV/atom

### CaNdV4O12
Space group P1 (No. 1), 18 atoms in the conventional cell
Cell: a = 5.868 Å, b = 5.947 Å, c = 6.763 Å, α = 89.26 °, β = 89.82 °, γ = 76.70 °
Ca ×1 at 0.4621 0.4630 0.0103; neighbours 7 O at 2.29–3.07 Å
Nd ×1 at 0.9617 0.9600 0.4853; neighbours 10 O at 2.30–3.00 Å
V ×1 at 0.9507 0.4699 0.2543; neighbours 5 O at 1.65–1.96 Å
V ×1 at 0.9794 0.4308 0.7497; neighbours 5 O at 1.65–2.24 Å
V ×1 at 0.5047 0.9403 0.7507; neighbours 5 O at 1.65–2.16 Å
V ×1 at 0.4566 0.9644 0.2468; neighbours 5 O at 1.66–1.91 Å
O ×1 at 0.3163 0.7521 0.2561; neighbours 1 V at 1.66 Å, 1 Ca at 2.42 Å, 1 Nd at 2.67 Å
O ×1 at 0.7428 0.3244 0.2594; neighbours 1 V at 1.65 Å, 1 Ca at 2.36 Å, 1 Nd at 2.71 Å
O ×1 at 0.7311 0.3455 0.7516; neighbours 1 V at 1.65 Å, 1 Ca at 2.36 Å, 1 Nd at 3.00 Å
O ×1 at 0.3605 0.7333 0.7482; neighbours 1 V at 1.65 Å, 1 Ca at 2.36 Å, 1 Nd at 2.99 Å
O ×1 at 0.7630 0.7873 0.2248; neighbours 2 V at 1.87–1.96 Å, 1 Nd at 2.48 Å
O ×1 at 0.2029 0.1960 0.2909; neighbours 2 V at 1.81–1.95 Å, 1 Nd at 2.56 Å, 1 Ca at 3.07 Å
O ×1 at 0.1694 0.1750 0.6989; neighbours 2 V at 1.70–2.16 Å, 1 Nd at 2.45 Å
O ×1 at 0.7906 0.8024 0.7794; neighbours 2 V at 1.70–2.24 Å, 1 Nd at 2.49 Å
O ×1 at 0.0682 0.4837 0.9904; neighbours 2 V at 1.77–1.92 Å, 1 Ca at 2.29 Å
O ×1 at 0.0195 0.5643 0.5078; neighbours 2 V at 1.85–1.88 Å, 1 Nd at 2.30 Å
O ×1 at 0.4690 0.0768 0.9932; neighbours 2 V at 1.83 Å, 1 Ca at 2.29 Å
O ×1 at 0.5562 0.0356 0.5023; neighbours 2 V at 1.81–1.91 Å, 1 Nd at 2.32 Å
Volume 229.7 Å³ per formula unit, formation energy -2.692 eV/atom

### CaNd8Se12
Space group Cc (No. 9), 84 atoms in the conventional cell
Cell: a = 12.457 Å, b = 12.460 Å, c = 14.588 Å, β = 115.27 °
Ca ×4 at 0.8957 0.6875 0.1665; neighbours 8 Se at 2.96–3.18 Å
Nd ×4 at 0.9162 0.3770 0.0831; neighbours 8 Se at 2.95–3.15 Å
Nd ×4 at 0.8540 0.4378 0.3327; neighbours 8 Se at 2.96–3.14 Å
Nd ×4 at 0.2482 0.6267 0.2501; neighbours 8 Se at 2.95–3.15 Å
Nd ×4 at 0.2306 0.3113 0.3331; neighbours 8 Se at 2.95–3.15 Å
Nd ×4 at 0.0206 0.0629 0.1669; neighbours 8 Se at 2.96–3.13 Å
Nd ×4 at 0.0833 0.8740 0.4167; neighbours 8 Se at 2.96–3.14 Å
Nd ×4 at 0.0627 0.1872 0.5009; neighbours 8 Se at 2.96–3.13 Å
Nd ×4 at 0.1886 0.5636 0.5000; neighbours 8 Se at 2.95–3.16 Å
Se ×4 at 0.2755 0.6764 0.0497; neighbours 6 Nd at 2.97–3.16 Å
Se ×4 at 0.1303 0.2513 0.1165; neighbours 5 Nd at 2.95–3.13 Å, 1 Ca at 3.17 Å
Se ×4 at 0.0271 0.5737 0.0486; neighbours 5 Nd at 2.95–3.13 Å, 1 Ca at 3.17 Å
Se ×4 at 0.0694 0.4974 0.2847; neighbours 5 Nd at 2.95–3.14 Å, 1 Ca at 3.18 Å
Se ×4 at 0.9662 0.2496 0.2837; neighbours 6 Nd at 2.97–3.15 Å
Se ×4 at 0.3573 0.4286 0.2173; neighbours 5 Nd at 2.95–3.14 Å, 1 Ca at 3.18 Å
Se ×4 at 0.7327 0.5014 0.1165; neighbours 1 Ca at 2.96 Å, 5 Nd at 2.96–3.13 Å
Se ×4 at 0.9422 0.6742 0.3825; neighbours 1 Ca at 2.96 Å, 5 Nd at 2.96–3.14 Å
Se ×4 at 0.1066 0.8261 0.2164; neighbours 5 Nd at 2.96–3.14 Å, 1 Ca at 2.96 Å
Se ×4 at 0.8008 0.2511 0.4501; neighbours 1 Ca at 2.96 Å, 5 Nd at 2.97–3.12 Å
Se ×4 at 0.6915 0.5748 0.3834; neighbours 6 Nd at 2.96–3.13 Å
Se ×4 at 0.4005 0.4999 0.4507; neighbours 6 Nd at 2.96–3.15 Å
Volume 511.9 Å³ per formula unit, formation energy -2.235 eV/atom

### CaNdZn2
Space group Fm-3m (No. 225), 16 atoms in the conventional cell
Cell: a = 7.298 Å
Ca ×4 at 0.0000 0.0000 0.0000; neighbours 8 Zn at 3.16 Å, 6 Nd at 3.65 Å
Nd ×4 at 0.5000 0.5000 0.5000; neighbours 8 Zn at 3.16 Å, 6 Ca at 3.65 Å
Zn ×8 at 0.7500 0.7500 0.7500; neighbours 4 Nd at 3.16 Å, 4 Ca at 3.16 Å
Volume 97.2 Å³ per formula unit, formation energy -0.270 eV/atom
Same arrangement of atoms: PmErAl2, YbNdCd2, LiCeHg2, PrAu2Bi